# Mixtures of solids and their lowest-energy products at 0 K (calculated, machine-learned potential)

K2O + Rh2O3: no products of lower energy found
Gd2O3 + Cd: no products of lower energy found
SrS + Ce: no products of lower energy found
7 AgI + 3 Ta -> 7 Ag + Ta3I7   -25 ± 8 kcal/mol

---

HfSe2 + WSe2: no products of lower energy found
2 TiI4 + Ni → NiI2 + 2 TiI3   -10 ± 5 kcal/mol
HoF3 + Sc: no products of lower energy found

---

NiSe + Be ⟶ Ni + BeSe
Formation energies (eV): NiSe -0.812; Be 0.000; Ni 0.000; BeSe -2.106.
ΔE = 1×(0.000) + 1×(-2.106) − 1×(-0.812) − 1×(0.000) ≈ -1.29 ± 0.12 eV

MgSe + In2Se3 ⟶ MgIn2Se4
Formation energies (eV): MgSe -3.04; In2Se3 -3.30; MgIn2Se4 -6.45.
ΔE = 1×(-6.45) − 1×(-3.04) − 1×(-3.30) = -0.11 ± 0.2 eV

---

3 PdSe2 + 4 Bi ⟶ Bi2Se3 + PdSe + 2 PdBiSe
Formation energies (eV): PdSe2 −0.98; Bi 0.00; Bi2Se3 −1.53; PdSe −0.78; PdBiSe −1.22.
ΔE = 1×(−1.53) + 1×(−0.78) + 2×(−1.22) − 3×(−0.98) − 4×(0.00) = −1.81 ± 0.5 eV

Lu2O3 + ZnO: no products of lower energy found

CeBr3 + Cd: no products of lower energy found

AsI3 + LiI: no products of lower energy found